Polymorphs of Mg14TiC (calculated, machine-learned potential, ±7 meV/atom)

1) P1, 345.7 Å³ per formula unit, relative energy 0 meV/atom; a = 6.146 Å, b = 6.188 Å, c = 9.389 Å, α = 89.4 °, β = 89.5 °, γ = 75.6 °
   Mg: 8 to 11 Mg at 2.98–3.51 Å, 0 to 1 C at 2.22–2.27 Å, 0 to 2 Ti at 3.01–3.64 Å
   Ti: 1 C at 1.96 Å, 12 Mg at 3.01–3.64 Å
   C: 1 Ti at 1.96 Å, 5 Mg at 2.22–2.27 Å

2) P1, 349.0 Å³ per formula unit, relative energy 47 meV/atom; a = 6.276 Å, b = 6.278 Å, c = 10.365 Å, α = 90.5 °, β = 98.5 °, γ = 119.7 °
   Mg: 10 to 11 Mg at 3.02–3.31 Å, 0 to 2 Ti at 3.00–3.16 Å, 0 to 1 C at 2.17–2.22 Å
   Ti: 12 Mg at 3.00–3.16 Å
   C: 6 Mg at 2.17–2.22 Å

---

Polymorphs of Mg14TiCd

A) Amm2, 349.8 Å³ per formula unit, energy above the lowest 0 meV/atom; a = 10.101 Å, b = 6.310 Å, c = 10.976 Å
   Mg: 8 to 12 Mg at 3.06–3.23 Å, 0 to 2 Cd at 3.05–3.20 Å, 0 to 2 Ti at 3.04–3.20 Å
   Ti: 10 Mg at 3.04–3.20 Å, 2 Cd at 3.16 Å
   Cd: 10 Mg at 3.05–3.20 Å, 2 Ti at 3.16 Å
B) P-6m2, 350.1 Å³ per formula unit, energy above the lowest 2 meV/atom; a = 6.325 Å, c = 10.106 Å
   Mg: 10 to 12 Mg at 3.07–3.25 Å, 0 to 2 Ti at 3.07–3.16 Å, 0 to 2 Cd at 3.11–3.16 Å
   Ti: 12 Mg at 3.07–3.16 Å
   Cd: 12 Mg at 3.11–3.16 Å

---

Polymorphs of Mg14TiCo (±2 kcal/mol)

A) P-6m2, 335.6 Å³ per formula unit, relative energy 9.5 kcal/mol; a = 6.258 Å, c = 9.896 Å
   Mg: 10 to 12 Mg at 2.98–3.28 Å, 0 to 2 Co at 2.96–3.13 Å, 0 to 2 Ti at 3.07–3.13 Å
   Ti: 12 Mg at 3.07–3.13 Å
   Co: 12 Mg at 2.96–3.13 Å
B) Pm, 339.1 Å³ per formula unit, relative energy 0.0 kcal/mol; a = 6.217 Å, b = 9.954 Å, c = 6.225 Å, β = 118.3 °
   Mg: 8 to 12 Mg at 2.91–3.37 Å, 0 to 2 Ti at 2.88–3.29 Å, 0 to 2 Co at 2.84–3.47 Å
   Ti: 1 Co at 2.31 Å, 10 Mg at 2.88–3.29 Å
   Co: 1 Ti at 2.31 Å, 10 Mg at 2.84–3.47 Å